## Crystal structures (calculated, ±0.05 eV/atom)

TbGa
Space group Cmcm (No. 63), 8 atoms in the conventional cell
Cell: a = 4.285 Å, b = 10.880 Å, c = 4.076 Å
Tb ×4 at 0.5000 0.1408 0.2500; neighbours 7 Ga at 3.04–3.18 Å, 10 Tb at 3.68–4.28 Å
Ga ×4 at 0.5000 0.4251 0.2500; neighbours 2 Ga at 2.61 Å, 7 Tb at 3.04–3.18 Å
Volume 47.5 Å³ per formula unit, formation energy -0.720 eV/atom

KCeSiS4
Space group P2_1 (No. 4), 14 atoms in the conventional cell
Cell: a = 6.509 Å, b = 6.590 Å, c = 8.564 Å, β = 107.66 °
K ×2 at 0.7232 0.4999 0.9331; neighbours 8 S at 3.22–3.51 Å
Ce ×2 at 0.7689 0.5169 0.4480; neighbours 8 S at 2.85–3.85 Å
Si ×2 at 0.2136 0.4893 0.3133; neighbours 4 S at 2.09–2.13 Å
S ×2 at 0.3995 0.4551 0.5637; neighbours 1 Si at 2.13 Å, 3 Ce at 2.89–3.85 Å, 1 K at 3.24 Å
S ×2 at 0.5916 0.9882 0.8411; neighbours 1 Si at 2.09 Å, 1 Ce at 2.85 Å, 3 K at 3.22–3.51 Å
S ×2 at 0.0181 0.7524 0.2802; neighbours 1 Si at 2.12 Å, 2 Ce at 2.90–2.92 Å, 2 K at 3.27–3.44 Å
S ×2 at 0.0155 0.7511 0.7327; neighbours 1 Si at 2.12 Å, 2 Ce at 2.92–2.96 Å, 2 K at 3.29–3.36 Å
Volume 175.0 Å³ per formula unit, formation energy -1.685 eV/atom

Ag2MgHg2O4
Space group P1 (No. 1), 9 atoms in the conventional cell
Cell: a = 3.467 Å, b = 5.987 Å, c = 8.593 Å, α = 72.21 °, β = 80.34 °, γ = 80.33 °
Mg ×1 at 0.7378 0.0250 0.6593; neighbours 4 O at 1.94–1.99 Å
Ag ×1 at 0.5468 0.4519 0.9705; neighbours 2 O at 2.09–2.14 Å
Ag ×1 at 0.0336 0.5204 0.5806; neighbours 2 O at 2.03–2.08 Å
Hg ×1 at 0.5252 0.9939 0.3035; neighbours 3 O at 1.99–2.56 Å
Hg ×1 at 0.0788 0.9473 0.9750; neighbours 4 O at 2.05–2.53 Å
O ×1 at 0.7603 0.7793 0.8751; neighbours 1 Mg at 1.99 Å, 2 Hg at 2.05–2.53 Å, 1 Ag at 2.09 Å
O ×1 at 0.2474 0.1518 0.1013; neighbours 2 Hg at 2.02–2.07 Å, 1 Ag at 2.14 Å
O ×1 at 0.8778 0.8800 0.4792; neighbours 1 Mg at 1.95 Å, 2 Hg at 1.99–2.56 Å, 1 Ag at 2.08 Å
O ×1 at 0.1922 0.1679 0.6738; neighbours 2 Mg at 1.94 Å, 1 Ag at 2.03 Å, 1 Hg at 2.52 Å
Volume 166.1 Å³ per formula unit, formation energy -0.782 eV/atom

NaCa2Al2H5P2O11F4
Space group P2_1/m (No. 11), 54 atoms in the conventional cell
Cell: a = 5.419 Å, b = 10.651 Å, c = 9.431 Å, β = 105.36 °
Na ×2 at 0.2914 0.2500 0.3121; neighbours 2 F at 2.15 Å, 4 O at 2.34–2.94 Å
Ca ×4 at 0.2592 0.9170 0.8549; neighbours 3 F at 2.26–2.34 Å, 5 O at 2.40–2.58 Å
Al ×4 at 0.7268 0.0938 0.7424; neighbours 2 F at 1.78–1.83 Å, 4 O at 1.84–2.00 Å
P ×2 at 0.1306 0.2500 0.9556; neighbours 4 O at 1.53–1.56 Å
P ×2 at 0.8577 0.2500 0.4907; neighbours 4 O at 1.51–1.54 Å
H ×2 at 0.5362 0.2500 0.8587; neighbours 1 O at 0.97 Å
H ×4 at 0.3277 0.5179 0.5618; neighbours 1 O at 0.99 Å
H ×4 at 0.2736 0.3791 0.6066; neighbours 1 O at 1.00 Å
O ×2 at 0.4182 0.2500 0.0280; neighbours 1 P at 1.53 Å, 2 Ca at 2.53 Å, 1 Na at 2.94 Å
O ×2 at 0.6026 0.2500 0.7723; neighbours 1 H at 0.97 Å, 2 Al at 1.84 Å
O ×2 at 0.7339 0.2500 0.3241; neighbours 1 P at 1.54 Å, 1 Na at 2.37 Å, 2 Ca at 2.46 Å
O ×2 at 0.1471 0.2500 0.5253; neighbours 1 P at 1.51 Å, 1 Na at 2.34 Å
O ×2 at 0.9780 0.2500 0.0712; neighbours 1 P at 1.53 Å, 2 Ca at 2.40 Å, 1 Na at 2.45 Å
O ×4 at 0.3676 0.4581 0.6450; neighbours 2 H at 0.99 Å, 1 Al at 2.00 Å, 1 Ca at 2.58 Å
O ×4 at 0.7610 0.3662 0.5571; neighbours 1 P at 1.54 Å, 1 Al at 1.86 Å
O ×4 at 0.0591 0.3682 0.8560; neighbours 1 P at 1.56 Å, 1 Al at 1.88 Å, 1 Ca at 2.53 Å
F ×4 at 0.6402 0.4680 0.9034; neighbours 1 Al at 1.83 Å, 2 Ca at 2.26–2.34 Å
F ×4 at 0.1607 0.4414 0.2854; neighbours 1 Al at 1.78 Å, 1 Na at 2.15 Å, 1 Ca at 2.32 Å
Volume 262.4 Å³ per formula unit, formation energy -2.771 eV/atom

MgMo2W2Te2Se4S2
Space group Cm (No. 8), 26 atoms in the conventional cell
Cell: a = 5.702 Å, b = 3.292 Å, c = 28.976 Å, β = 93.73 °
Mg ×2 at 0.4931 0.0000 0.1356; neighbours 1 Se at 2.92 Å, 1 Te at 3.08 Å
Te ×2 at 0.4610 0.0000 0.0290; neighbours 3 Mo at 2.68 Å, 1 Mg at 3.08 Å, 6 Te at 3.29 Å
Te ×2 at 0.4179 0.0000 0.8983; neighbours 3 Mo at 2.68 Å, 6 Te at 3.29 Å
Mo ×2 at 0.2728 0.5000 0.9638; neighbours 6 Te at 2.68 Å, 6 Mo at 3.29 Å
Mo ×2 at 0.3599 0.0000 0.7275; neighbours 6 Se at 2.52 Å
W ×2 at 0.6150 0.0000 0.5110; neighbours 6 S at 2.44 Å
W ×2 at 0.2082 0.0000 0.2942; neighbours 6 Se at 2.53 Å
Se ×2 at 0.1742 0.5000 0.6701; neighbours 3 Mo at 2.52 Å
Se ×2 at 0.5224 0.0000 0.2365; neighbours 3 W at 2.53 Å, 1 Mg at 2.92 Å
Se ×2 at 0.2122 0.5000 0.7850; neighbours 3 Mo at 2.52 Å
Se ×2 at 0.5605 0.0000 0.3518; neighbours 3 W at 2.53 Å
S ×2 at 0.2991 0.0000 0.5637; neighbours 3 W at 2.44 Å
S ×2 at 0.2642 0.0000 0.4583; neighbours 3 W at 2.44 Å
Volume 271.4 Å³ per formula unit, formation energy -0.550 eV/atom

Co4SnC16O16
Space group F-43c (No. 219), 296 atoms in the conventional cell
Cell: a = 17.066 Å
Co ×32 at 0.0898 0.5898 0.5898; neighbours 4 C at 1.80 Å, 1 Sn at 2.65 Å
Sn ×8 at 0.0000 0.5000 0.5000; neighbours 4 Co at 2.65 Å
C ×96 at 0.9008 0.9947 0.1518; neighbours 1 O at 1.14 Å, 1 Co at 1.80 Å
C ×32 at 0.1509 0.8491 0.3491; neighbours 1 O at 1.13 Å, 1 Co at 1.81 Å
O ×96 at 0.4547 0.6086 0.6947; neighbours 1 C at 1.14 Å
O ×32 at 0.1892 0.6892 0.1892; neighbours 1 C at 1.13 Å
Volume 621.3 Å³ per formula unit, formation energy -0.733 eV/atom